## Crystal structures (computed, machine-learned potential, ±0.05 eV per atom)

Na
Space group P6_3/mmc (No. 194), 4 atoms in the conventional cell
Cell: a = 3.739 Å, c = 12.242 Å
Na ×2 at 0.0000 0.0000 0.0000; neighbours 12 Na at 3.74 Å
Na ×2 at 0.3333 0.6667 0.2500; neighbours 12 Na at 3.74 Å
Volume 37.1 Å³ per formula unit, formation energy 0.00 eV per formula unit
Same arrangement of atoms: Al, Cu, Re, Y

Na
Space group I4/mmm (No. 139), 2 atoms in the conventional cell
Cell: a = 3.756 Å, c = 5.271 Å
Na ×2 at 0.5000 0.5000 0.0000; neighbours 12 Na at 3.74 Å
Volume 37.2 Å³ per formula unit, formation energy 0.00 eV per formula unit
Same arrangement of atoms: K, Rb

Na
Space group C2/m (No. 12), 4 atoms in the conventional cell
Cell: a = 6.171 Å, b = 3.974 Å, c = 6.084 Å, β = 90.77 °
Na ×4 at 0.7941 0.0000 0.7500; neighbours 12 Na at 3.67–3.99 Å
Volume 37.3 Å³ per formula unit, formation energy 0.00 eV per formula unit

Na
Space group Im-3m (No. 229), 2 atoms in the conventional cell
Cell: a = 4.208 Å
Na ×2 at 0.0000 0.0000 0.0000; neighbours 8 Na at 3.64 Å
Volume 37.3 Å³ per formula unit, formation energy 0.00 eV per formula unit
Same arrangement of atoms: Hg, Ca, Tl, Sn

Na
Space group Cmcm (No. 63), 8 atoms in the conventional cell
Cell: a = 3.728 Å, b = 6.495 Å, c = 12.253 Å
Na ×4 at 0.0000 0.3308 0.2500; neighbours 12 Na at 3.73–3.75 Å
Na ×4 at 0.0000 0.0000 0.5000; neighbours 12 Na at 3.73–3.75 Å
Volume 37.1 Å³ per formula unit, formation energy 0.00 eV per formula unit

Na3Nb
Space group I4/mmm (No. 139), 8 atoms in the conventional cell
Cell: a = 4.723 Å, c = 10.331 Å
Na ×4 at 0.0000 0.5000 0.2500; neighbours 8 Na at 3.34–3.50 Å, 4 Nb at 3.50 Å
Na ×2 at 0.5000 0.5000 0.0000; neighbours 4 Nb at 3.34 Å, 8 Na at 3.50 Å
Nb ×2 at 0.5000 0.5000 0.5000; neighbours 12 Na at 3.34–3.50 Å
Volume 115.2 Å³ per formula unit, formation energy 4.32 eV per formula unit
Same arrangement of atoms: MgTi3, Au3Tl, Rb3Y, Rb3Nd

NaNdNb4O12
Space group I4/mmm (No. 139), 36 atoms in the conventional cell
Cell: a = 5.511 Å, c = 15.732 Å
Na ×2 at 0.0000 0.0000 0.0000; neighbours 12 O at 2.68–2.76 Å
Nd ×2 at 0.5000 0.5000 0.0000; neighbours 12 O at 2.60–2.76 Å
Nb ×8 at 0.5000 0.0000 0.6288; neighbours 6 O at 1.91–2.03 Å
O ×16 at 0.2429 0.2429 0.6135; neighbours 2 Nb at 1.96 Å, 1 Nd at 2.60 Å, 1 Na at 2.68 Å
O ×4 at 0.5000 0.0000 0.7500; neighbours 2 Nb at 1.91 Å
O ×4 at 0.5000 0.0000 0.5000; neighbours 2 Nb at 2.03 Å, 2 Na at 2.76 Å, 2 Nd at 2.76 Å
Volume 238.9 Å³ per formula unit, formation energy -53.04 eV per formula unit

NaNdNb4O12
Space group P1 (No. 1), 18 atoms in the conventional cell
Cell: a = 5.422 Å, b = 5.519 Å, c = 7.838 Å, α = 89.61 °, β = 89.60 °, γ = 88.20 °
Na ×1 at 0.4907 0.5256 0.9928; neighbours 8 O at 2.26–3.03 Å
Nd ×1 at 0.9907 0.9475 0.4970; neighbours 10 O at 2.39–3.09 Å
Nb ×1 at 0.4921 0.9946 0.2323; neighbours 6 O at 1.83–2.18 Å
Nb ×1 at 0.4826 0.9896 0.7439; neighbours 6 O at 1.86–2.13 Å
Nb ×1 at 0.0001 0.4717 0.7434; neighbours 6 O at 1.86–2.15 Å
Nb ×1 at 0.9904 0.4816 0.2336; neighbours 6 O at 1.85–2.18 Å
O ×1 at 0.7963 0.2143 0.2896; neighbours 2 Nb at 1.89–2.13 Å, 1 Nd at 2.41 Å
O ×1 at 0.7994 0.2071 0.7176; neighbours 2 Nb at 1.86–2.13 Å, 1 Nd at 2.46 Å
O ×1 at 0.2183 0.7932 0.2444; neighbours 2 Nb at 1.88–2.15 Å, 1 Nd at 2.47 Å, 1 Na at 2.85 Å
O ×1 at 0.2107 0.7946 0.7650; neighbours 2 Nb at 1.86–2.15 Å, 1 Nd at 2.55 Å, 1 Na at 2.75 Å
O ×1 at 0.7385 0.7398 0.3001; neighbours 2 Nb at 1.98–2.01 Å, 1 Nd at 2.39 Å, 1 Na at 3.03 Å
O ×1 at 0.7318 0.7351 0.7114; neighbours 2 Nb at 1.94–2.04 Å, 1 Nd at 2.49 Å, 1 Na at 2.82 Å
O ×1 at 0.2971 0.3007 0.2128; neighbours 2 Nb at 1.92–1.97 Å, 1 Na at 2.38 Å
O ×1 at 0.2974 0.2973 0.7988; neighbours 2 Nb at 1.90–1.99 Å, 1 Na at 2.26 Å
O ×1 at 0.5535 0.9674 0.0027; neighbours 2 Nb at 1.83–2.07 Å, 1 Na at 2.47 Å
O ×1 at 0.4267 0.0315 0.5052; neighbours 2 Nb at 1.91–2.18 Å, 2 Nd at 2.42–3.08 Å
O ×1 at 0.9228 0.5073 0.0032; neighbours 2 Nb at 1.85–2.09 Å, 1 Na at 2.34 Å
O ×1 at 0.0608 0.5011 0.5062; neighbours 2 Nb at 1.89–2.18 Å, 2 Nd at 2.48–3.09 Å
Volume 234.4 Å³ per formula unit, formation energy -53.05 eV per formula unit